# Relaxed crystal structure (computed, from a machine-learned potential, ±0.03 eV/atom)

LiBa3Ti3O8
Space group P1 (No. 1), 15 atoms in the conventional cell
Cell: a = 5.616 Å, b = 5.945 Å, c = 7.158 Å, α = 84.06 °, β = 89.40 °, γ = 62.21 °
Ba ×1 at 0.0389 0.9281 0.9657
Ba ×1 at 0.6443 0.7167 0.3516
Ba ×1 at 0.3449 0.3120 0.6548
Li ×1 at 0.8334 0.3273 0.1657
Ti ×1 at 0.9967 0.9893 0.4789
Ti ×1 at 0.7033 0.6176 0.8247
Ti ×1 at 0.3512 0.2970 0.1470
O ×1 at 0.4845 0.0221 0.0103
O ×1 at 0.8257 0.8379 0.6694
O ×1 at 0.5075 0.5022 0.9985
O ×1 at 0.8177 0.3590 0.6762
O ×1 at 0.1551 0.7089 0.3570
O ×1 at 0.9857 0.5100 0.0188
O ×1 at 0.1563 0.1771 0.3430
O ×1 at 0.6548 0.1948 0.3382
Volume 210.1 Å³ per formula unit, formation energy -2.955 eV/atom